# Crystal structure (calculated, machine-learned potential, ±0.03 eV per atom)

FeOF
Space group Pm (No. 6), 54 atoms in the conventional cell
Cell: a = 13.806 Å, b = 3.032 Å, c = 13.862 Å, β = 90.01 °
Fe ×1 at 0.9875 0.5000 0.9966; neighbours 3 O at 1.89 Å, 3 F at 2.06–2.11 Å
Fe ×1 at 0.9883 0.5000 0.3308; neighbours 3 O at 1.88 Å, 3 F at 2.07–2.10 Å
Fe ×1 at 0.9917 0.5000 0.6591; neighbours 4 O at 1.90–1.94 Å, 2 F at 2.13 Å
Fe ×1 at 0.8480 0.0000 0.1645; neighbours 3 O at 1.88 Å, 3 F at 2.10 Å
Fe ×1 at 0.8473 0.0000 0.4972; neighbours 3 O at 1.86–1.90 Å, 3 F at 2.09–2.11 Å
Fe ×1 at 0.8512 0.0000 0.8267; neighbours 3 O at 1.86–1.89 Å, 3 F at 2.07–2.16 Å
Fe ×1 at 0.6579 0.5000 0.9932; neighbours 2 O at 1.88 Å, 4 F at 1.99–2.09 Å
Fe ×1 at 0.6540 0.5000 0.3294; neighbours 3 O at 1.89 Å, 3 F at 2.07–2.10 Å
Fe ×1 at 0.6547 0.5000 0.6633; neighbours 3 O at 1.89 Å, 3 F at 2.05–2.11 Å
Fe ×1 at 0.5133 0.0000 0.4971; neighbours 3 O at 1.89 Å, 3 F at 2.07–2.10 Å
Fe ×1 at 0.4937 0.0000 0.1836; neighbours 3 O at 1.89 Å, 3 F at 2.06–2.12 Å
Fe ×1 at 0.5131 0.0000 0.8297; neighbours 3 O at 1.89–1.92 Å, 3 F at 2.04–2.10 Å
Fe ×1 at 0.3210 0.5000 0.9972; neighbours 3 O at 1.89 Å, 3 F at 2.08–2.12 Å
Fe ×1 at 0.3258 0.5000 0.3253; neighbours 3 O at 1.89–1.91 Å, 3 F at 2.03–2.11 Å
Fe ×1 at 0.3208 0.5000 0.6625; neighbours 3 O at 1.88 Å, 3 F at 2.06–2.12 Å
Fe ×1 at 0.1803 0.0000 0.1647; neighbours 3 O at 1.89 Å, 3 F at 2.07–2.09 Å
Fe ×1 at 0.1609 0.0000 0.5167; neighbours 3 O at 1.88–1.90 Å, 3 F at 2.08–2.11 Å
Fe ×1 at 0.1806 0.0000 0.8300; neighbours 3 O at 1.89 Å, 3 F at 2.03–2.11 Å
O ×1 at 0.9358 0.0000 0.2677; neighbours 3 Fe at 1.88–1.89 Å
O ×1 at 0.9313 0.0000 0.6024; neighbours 3 Fe at 1.86–1.90 Å
O ×1 at 0.9354 0.0000 0.9343; neighbours 3 Fe at 1.89 Å
O ×1 at 0.8978 0.5000 0.1000; neighbours 3 Fe at 1.89 Å
O ×1 at 0.8999 0.5000 0.4341; neighbours 3 Fe at 1.88 Å
O ×1 at 0.9012 0.5000 0.7665; neighbours 3 Fe at 1.86–1.94 Å
O ×1 at 0.6038 0.0000 0.2641; neighbours 3 Fe at 1.89 Å
O ×1 at 0.6018 0.0000 0.6011; neighbours 3 Fe at 1.89 Å
O ×1 at 0.5998 0.0000 0.9381; neighbours 3 Fe at 1.88–1.92 Å
O ×1 at 0.5640 0.5000 0.4323; neighbours 3 Fe at 1.89 Å
O ×1 at 0.5680 0.5000 0.7696; neighbours 3 Fe at 1.89 Å
O ×1 at 0.4311 0.5000 0.2360; neighbours 3 Fe at 1.89–1.91 Å
O ×1 at 0.2623 0.0000 0.2739; neighbours 3 Fe at 1.89 Å
O ×1 at 0.2714 0.0000 0.5984; neighbours 3 Fe at 1.88–1.90 Å
O ×1 at 0.2690 0.0000 0.9350; neighbours 3 Fe at 1.89 Å
O ×1 at 0.2354 0.5000 0.1035; neighbours 3 Fe at 1.89 Å
O ×1 at 0.2336 0.5000 0.7675; neighbours 3 Fe at 1.89 Å
O ×1 at 0.0990 0.5000 0.5688; neighbours 3 Fe at 1.88–1.94 Å
F ×1 at 0.7681 0.5000 0.2329; neighbours 3 Fe at 2.07–2.10 Å
F ×1 at 0.7656 0.5000 0.5645; neighbours 3 Fe at 2.05–2.11 Å
F ×1 at 0.7671 0.5000 0.8999; neighbours 3 Fe at 1.99–2.16 Å
F ×1 at 0.7293 0.0000 0.0683; neighbours 3 Fe at 2.09–2.11 Å
F ×1 at 0.7342 0.0000 0.7328; neighbours 3 Fe at 2.07–2.11 Å
F ×1 at 0.7331 0.0000 0.3987; neighbours 3 Fe at 2.09–2.10 Å
F ×1 at 0.5641 0.5000 0.1025; neighbours 3 Fe at 1.99–2.12 Å
F ×1 at 0.4362 0.5000 0.5681; neighbours 3 Fe at 2.06–2.10 Å
F ×1 at 0.4345 0.5000 0.8990; neighbours 3 Fe at 2.08–2.10 Å
F ×1 at 0.4051 0.0000 0.0637; neighbours 3 Fe at 2.06–2.12 Å
F ×1 at 0.3942 0.0000 0.4064; neighbours 3 Fe at 2.07–2.11 Å
F ×1 at 0.4015 0.0000 0.7331; neighbours 3 Fe at 2.04–2.12 Å
F ×1 at 0.2305 0.5000 0.4370; neighbours 3 Fe at 2.03–2.11 Å
F ×1 at 0.0992 0.5000 0.2306; neighbours 3 Fe at 2.07–2.09 Å
F ×1 at 0.1022 0.5000 0.9014; neighbours 3 Fe at 2.06–2.11 Å
F ×1 at 0.0676 0.0000 0.0665; neighbours 3 Fe at 2.07–2.11 Å
F ×1 at 0.0706 0.0000 0.3964; neighbours 3 Fe at 2.08–2.10 Å
F ×1 at 0.0663 0.0000 0.7374; neighbours 3 Fe at 2.03–2.13 Å
Volume 32.2 Å³ per formula unit, formation energy -6.30 eV per formula unit